Relaxed crystal structures (computed, from a machine-learned potential, ±1.5 kcal/mol per atom)

MgMo2WSe4S2
Space group P1 (No. 1), 10 atoms in the conventional cell
Cell: a = 3.240 Å, b = 3.240 Å, c = 32.615 Å, α = 89.80 °, β = 87.62 °, γ = 60.01 °
Mg ×1 at 0.5488 0.1866 0.7578
Mo ×1 at 0.8114 0.5490 0.8965
Mo ×1 at 0.2846 0.8255 0.6288
W ×1 at 0.7210 0.1099 0.4353
Se ×1 at 0.4505 0.2276 0.9480
Se ×1 at 0.3600 0.7886 0.4871
Se ×1 at 0.5057 0.2036 0.8448
Se ×1 at 0.4153 0.7645 0.3837
S ×1 at 0.6430 0.1479 0.5818
S ×1 at 0.5928 0.1699 0.6759
Volume 296.2 Å³ per formula unit, formation energy -153 kcal/mol

---

PuTcB4
Space group Pbam (No. 55), 24 atoms in the conventional cell
Cell: a = 5.952 Å, b = 11.519 Å, c = 3.574 Å
Pu ×4 at 0.6269 0.8496 0.5000
Tc ×4 at 0.6352 0.5895 0.5000
B ×4 at 0.7874 0.6860 0.0000
B ×4 at 0.8648 0.5315 0.0000
B ×4 at 0.8864 0.9531 0.0000
B ×4 at 0.9750 0.8079 0.0000
Volume 61.3 Å³ per formula unit, formation energy -87 kcal/mol

---

MgZn2Cu4O8
Space group P1 (No. 1), 15 atoms in the conventional cell
Cell: a = 5.706 Å, b = 5.928 Å, c = 5.979 Å, α = 116.68 °, β = 116.39 °, γ = 94.24 °
Mg ×1 at 0.1417 0.3933 0.3059
Zn ×1 at 0.0358 0.8850 0.7776
Zn ×1 at 0.6022 0.8577 0.2113
Cu ×1 at 0.1452 0.8823 0.3064
Cu ×1 at 0.1317 0.3743 0.7889
Cu ×1 at 0.6323 0.3677 0.7859
Cu ×1 at 0.6252 0.3691 0.2768
O ×1 at 0.4060 0.5728 0.7635
O ×1 at 0.3372 0.6340 0.2289
O ×1 at 0.9203 0.6577 0.3594
O ×1 at 0.4158 0.1967 0.8538
O ×1 at 0.8384 0.5385 0.7051
O ×1 at 0.3339 0.0897 0.2068
O ×1 at 0.9396 0.1238 0.3525
O ×1 at 0.8802 0.1825 0.8377
Volume 152.1 Å³ per formula unit, formation energy -420 kcal/mol

---

NaTi6O12
Space group P1 (No. 1), 19 atoms in the conventional cell
Cell: a = 5.854 Å, b = 5.899 Å, c = 7.048 Å, α = 77.98 °, β = 85.92 °, γ = 60.34 °
Na ×1 at 0.9545 0.6515 0.5664
Ti ×1 at 0.9999 0.9926 0.9957
Ti ×1 at 0.4893 0.5738 0.6999
Ti ×1 at 0.4839 0.9286 0.3018
Ti ×1 at 0.0008 0.5118 0.0154
Ti ×1 at 0.4557 0.0924 0.6972
Ti ×1 at 0.5574 0.3908 0.3100
O ×1 at 0.3057 0.9574 0.5451
O ×1 at 0.3175 0.7887 0.1845
O ×1 at 0.6785 0.7085 0.8111
O ×1 at 0.6870 0.5504 0.4538
O ×1 at 0.8345 0.3044 0.1377
O ×1 at 0.8139 0.8002 0.1407
O ×1 at 0.1709 0.6898 0.8508
O ×1 at 0.1700 0.2103 0.8558
O ×1 at 0.3400 0.4404 0.5449
O ×1 at 0.3174 0.3004 0.1862
O ×1 at 0.6786 0.2047 0.8164
O ×1 at 0.6834 0.0439 0.4457
Volume 206.7 Å³ per formula unit, formation energy -1369 kcal/mol

---

KHg3
Space group Fm-3m (No. 225), 16 atoms in the conventional cell
Cell: a = 7.593 Å
K ×4 at 0.0000 0.5000 0.5000
Hg ×8 at 0.7500 0.7500 0.2500
Hg ×4 at 0.0000 0.5000 0.0000
Volume 109.4 Å³ per formula unit, formation energy -16 kcal/mol
Same arrangement of atoms: Na3Ca, Mg3Ho, Na3Pu, Mg3Dy

---

NbV5P6O24
Space group P1 (No. 1), 36 atoms in the conventional cell
Cell: a = 8.478 Å, b = 8.485 Å, c = 8.497 Å, α = 60.46 °, β = 60.74 °, γ = 60.52 °
Nb ×1 at 0.8564 0.8570 0.8559
V ×1 at 0.0012 0.0013 0.0015
V ×1 at 0.3582 0.3608 0.3588
V ×1 at 0.5015 0.5012 0.5012
V ×1 at 0.1423 0.1415 0.1447
V ×1 at 0.6429 0.6392 0.6408
P ×1 at 0.4505 0.7479 0.0447
P ×1 at 0.7461 0.0438 0.4498
P ×1 at 0.0458 0.4506 0.7479
P ×1 at 0.9595 0.5379 0.2531
P ×1 at 0.2540 0.9596 0.5395
P ×1 at 0.5393 0.2541 0.9594
O ×1 at 0.6824 0.8860 0.4954
O ×1 at 0.8883 0.4979 0.6821
O ×1 at 0.4937 0.6871 0.8871
O ×1 at 0.2572 0.9104 0.0646
O ×1 at 0.6145 0.8186 0.9944
O ×1 at 0.4473 0.5899 0.2397
O ×1 at 0.9073 0.0613 0.2583
O ×1 at 0.5881 0.2385 0.4482
O ×1 at 0.0015 0.3889 0.1782
O ×1 at 0.2394 0.4487 0.5913
O ×1 at 0.9377 0.7407 0.0901
O ×1 at 0.1769 0.0025 0.3912
O ×1 at 0.8178 0.9915 0.6141
O ×1 at 0.0611 0.2580 0.9102
O ×1 at 0.7629 0.5549 0.4094
O ×1 at 0.9933 0.6140 0.8200
O ×1 at 0.4119 0.7623 0.5553
O ×1 at 0.0914 0.9353 0.7416
O ×1 at 0.5586 0.4124 0.7609
O ×1 at 0.3908 0.1809 0.9987
O ×1 at 0.7432 0.0912 0.9339
O ×1 at 0.5105 0.3105 0.1154
O ×1 at 0.1160 0.5065 0.3128
O ×1 at 0.3103 0.1170 0.5098
Volume 437.8 Å³ per formula unit, formation energy -2137 kcal/mol

---

CeSe2
Space group Ama2 (No. 40), 12 atoms in the conventional cell
Cell: a = 5.382 Å, b = 8.695 Å, c = 6.896 Å
Ce ×4 at 0.2500 0.3011 0.6456
Se ×4 at 0.5000 0.0000 0.4753
Se ×4 at 0.2500 0.1256 0.0042
Volume 80.7 Å³ per formula unit, formation energy -124 kcal/mol

---

MgMnP2O7
Space group P2_1/c (No. 14), 44 atoms in the conventional cell
Cell: a = 7.014 Å, b = 8.446 Å, c = 9.060 Å, β = 113.02 °
Mg ×4 at 0.6972 0.9396 0.8180
Mn ×4 at 0.2364 0.0682 0.6048
P ×4 at 0.0640 0.7351 0.2466
P ×4 at 0.5304 0.2200 0.9665
O ×4 at 0.7505 0.1712 0.0955
O ×4 at 0.1230 0.6068 0.7040
O ×4 at 0.5414 0.3820 0.8964
O ×4 at 0.9666 0.1087 0.3803
O ×4 at 0.4882 0.0887 0.8438
O ×4 at 0.3778 0.2765 0.5480
O ×4 at 0.8804 0.7621 0.7961
Volume 123.5 Å³ per formula unit, formation energy -690 kcal/mol